Crystal structures (computed, from a machine-learned potential, ±3 kJ/mol per atom)

Sr2La2Cr3MoO12
Space group C2/m (No. 12), 40 atoms in the conventional cell
Cell: a = 9.473 Å, b = 5.496 Å, c = 9.486 Å, β = 108.15 °
Sr ×4 at 0.8781 0.5000 0.1339
La ×4 at 0.3767 0.5000 0.6204
Cr ×2 at 0.0000 0.5000 0.5000
Cr ×4 at 0.2511 0.5000 0.2518
Mo ×2 at 0.5000 0.5000 0.0000
O ×4 at 0.8413 0.5000 0.5925
O ×4 at 0.3523 0.5000 0.0964
O ×8 at 0.6059 0.7432 0.6372
O ×8 at 0.6132 0.2541 0.1446
Volume 234.7 Å³ per formula unit, formation energy −5689 kJ/mol

TbCl3
Space group P4_2/mnm (No. 136), 16 atoms in the conventional cell
Cell: a = 6.353 Å, c = 11.620 Å
Tb ×4 at 0.5000 0.5000 0.6719
Cl ×8 at 0.2955 0.7045 0.8354
Cl ×4 at 0.6948 0.3052 0.5000
Volume 117.2 Å³ per formula unit, formation energy −994 kJ/mol
Same arrangement of atoms: MnF3, VF3